## Relaxed crystal structures (computed, from a machine-learned potential, ±5 kJ/mol per atom)

### Mg7C
Space group R-3 (No. 148), 24 atoms in the conventional cell
Cell: a = 8.511 Å, c = 7.767 Å
Mg ×18 at 0.0756 0.8349 0.1590
Mg ×3 at 0.0000 0.0000 0.5000
C ×3 at 0.0000 0.0000 0.0000
Volume 162.4 Å³ per formula unit, formation energy 94 kJ/mol

### Mg2C3
Space group Pnnm (No. 58), 10 atoms in the conventional cell
Cell: a = 5.264 Å, b = 6.385 Å, c = 3.701 Å
Mg ×4 at 0.8921 0.2092 0.0000
C ×4 at 0.7078 0.8826 0.0000
C ×2 at 0.0000 0.5000 0.5000
Volume 62.2 Å³ per formula unit, formation energy 29 kJ/mol

* * *

## Relaxed crystal structures (±0.05 eV/atom)

MgC2
Space group P4_2/mnm (No. 136), 6 atoms in the conventional cell
Cell: a = 3.930 Å, c = 4.914 Å
Mg ×2 at 0.0000 0.0000 0.0000
C ×4 at 0.3876 0.3876 0.0000
Volume 37.9 Å³ per formula unit, formation energy 0.237 eV/atom

Mg14MnC
Space group P1 (No. 1), 16 atoms in the conventional cell
Cell: a = 6.248 Å, b = 6.257 Å, c = 10.464 Å, α = 98.91 °, β = 90.19 °, γ = 119.73 °
Mg ×1 at 0.1662 0.3307 0.1231
Mg ×1 at 0.0742 0.1651 0.6214
Mg ×1 at 0.6630 0.3286 0.1093
Mg ×1 at 0.5793 0.6704 0.6216
Mg ×1 at 0.1656 0.8353 0.1193
Mg ×1 at 0.0753 0.6617 0.6141
Mg ×1 at 0.8700 0.2418 0.3651
Mg ×1 at 0.7972 0.0731 0.8692
Mg ×1 at 0.3771 0.7501 0.3668
Mg ×1 at 0.3003 0.5867 0.8823
Mg ×1 at 0.8670 0.7445 0.3573
Mg ×1 at 0.7948 0.5846 0.8617
Mg ×1 at 0.3764 0.2482 0.3763
Mg ×1 at 0.2927 0.0754 0.8558
Mn ×1 at 0.6649 0.8340 0.1210
C ×1 at 0.9361 0.8697 0.7358
Volume 349.4 Å³ per formula unit, formation energy 0.131 eV/atom

Mg6MnC
Space group Amm2 (No. 38), 16 atoms in the conventional cell
Cell: a = 3.070 Å, b = 9.544 Å, c = 10.350 Å
Mg ×4 at 0.0000 0.6565 0.1225
Mg ×2 at 0.0000 0.5000 0.8422
Mg ×4 at 0.5000 0.7676 0.8786
Mg ×2 at 0.5000 0.5000 0.5839
Mn ×2 at 0.0000 0.5000 0.3413
C ×2 at 0.5000 0.5000 0.2306
Volume 151.6 Å³ per formula unit, formation energy 0.198 eV/atom

Mg6MnC
Space group Pm (No. 6), 8 atoms in the conventional cell
Cell: a = 6.030 Å, b = 4.376 Å, c = 6.768 Å, β = 112.31 °
Mg ×1 at 0.4237 0.0000 0.8999
Mg ×1 at 0.1091 0.0000 0.4178
Mg ×1 at 0.8880 0.0000 0.8202
Mg ×1 at 0.7637 0.5000 0.1863
Mg ×1 at 0.2265 0.5000 0.1009
Mg ×1 at 0.5144 0.5000 0.6061
Mn ×1 at 0.5730 0.0000 0.3528
C ×1 at 0.5016 0.0000 0.6162
Volume 165.2 Å³ per formula unit, formation energy 0.195 eV/atom

Mg6MnCO8
Space group Amm2 (No. 38), 32 atoms in the conventional cell
Cell: a = 9.065 Å, b = 5.892 Å, c = 5.803 Å
Mg ×2 at 0.0000 0.0000 0.9938
Mg ×2 at 0.0000 0.0000 0.4948
Mg ×8 at 0.7648 0.7490 0.7445
Mn ×2 at 0.5000 0.0000 0.9715
C ×2 at 0.5000 0.0000 0.4572
O ×4 at 0.7505 0.0000 0.9932
O ×4 at 0.7770 0.0000 0.4956
O ×4 at 0.5000 0.1809 0.3195
O ×4 at 0.0000 0.7494 0.7444
Volume 155.0 Å³ per formula unit, formation energy -2.523 eV/atom

Mg14MoC
Space group Amm2 (No. 38), 32 atoms in the conventional cell
Cell: a = 8.924 Å, b = 7.603 Å, c = 9.975 Å
Mg ×2 at 0.0000 0.5000 0.1449
Mg ×2 at 0.0000 0.5000 0.6951
Mg ×4 at 0.5000 0.3051 0.8420
Mg ×4 at 0.0000 0.1992 0.9188
Mg ×8 at 0.6793 0.1896 0.0994
Mg ×4 at 0.7170 0.5000 0.3056
Mg ×4 at 0.7660 0.5000 0.9304
Mo ×2 at 0.5000 0.5000 0.1048
C ×2 at 0.5000 0.5000 0.6635
Volume 338.4 Å³ per formula unit, formation energy 0.243 eV/atom

MgCN2
Space group R-3m (No. 166), 12 atoms in the conventional cell
Cell: a = 3.250 Å, c = 14.101 Å
Mg ×3 at 0.0000 0.0000 0.0000
C ×3 at 0.3333 0.6667 0.1667
N ×6 at 0.3333 0.6667 0.0798
Volume 43.0 Å³ per formula unit, formation energy -0.681 eV/atom

MgCN2
Space group I-42d (No. 122), 16 atoms in the conventional cell
Cell: a = 4.453 Å, c = 6.106 Å
Mg ×4 at 0.0000 0.5000 0.7500
C ×4 at 0.0000 0.0000 0.0000
N ×8 at 0.2500 0.1488 0.8750
Volume 30.3 Å³ per formula unit, formation energy -0.158 eV/atom